HgH16N4Br6 polymorphs (calculated, from a machine-learned potential, ±17 kJ/mol)

1) P2_1/c, 358.3 Å³ per formula unit, relative energy 0.0 kJ/mol; a = 8.723 Å, b = 9.065 Å, c = 12.558 Å, β = 133.8 °
   Hg: 6 Br at 2.48–3.22 Å
   H: 1 N at 1.02 Å
   Br: 1 Hg at 2.48–3.22 Å
   N: 4 H at 1.02 Å

2) P4/mnc, 357.8 Å³ per formula unit, relative energy 0.0 kJ/mol; a = 9.058 Å, c = 8.721 Å
   Hg: 6 Br at 2.47–3.24 Å
   H: 1 N at 1.02 Å
   Br: 1 Hg at 2.47–3.24 Å
   N: 4 H at 1.02 Å